Relaxed crystal structure (computed, machine-learned potential, ±3 kJ/mol per atom)

### Mn2OF3
Space group Amm2 (No. 38), 36 atoms in the conventional cell
Cell: a = 9.147 Å, b = 6.914 Å, c = 6.730 Å
Mn ×2; neighbours 1 O at 2.03 Å, 5 F at 2.12–2.14 Å
Mn ×4; neighbours 1 O at 2.04 Å, 5 F at 2.06–2.19 Å
Mn ×4; neighbours 2 O at 1.87 Å, 4 F at 2.01–2.16 Å
Mn ×2; neighbours 2 O at 1.88 Å, 4 F at 1.98–2.09 Å
O ×4; neighbours 3 Mn at 1.87–2.04 Å
O ×2; neighbours 3 Mn at 1.88–2.03 Å
F ×8; neighbours 3 Mn at 2.01–2.12 Å
F ×4; neighbours 3 Mn at 2.06–2.09 Å
F ×2; neighbours 3 Mn at 2.13–2.14 Å
F ×4; neighbours 3 Mn at 1.98–2.19 Å
Volume 70.9 Å³ per formula unit, formation energy −1518 kJ/mol


Relaxed crystal structures (±0.03 eV per atom)

Bi10Te2I4O17
Space group Amm2 (No. 38), 66 atoms in the conventional cell
Cell: a = 7.857 Å, b = 7.859 Å, c = 19.189 Å
Bi ×8 at 0.2453 0.7547 0.7540; neighbours 9 O at 2.40–2.73 Å
Bi ×2 at 0.5000 0.0000 0.6211; neighbours 4 O at 2.20–2.29 Å, 4 I at 3.50 Å
Bi ×2 at 0.0000 0.0000 0.6299; neighbours 5 O at 2.26–2.59 Å, 4 I at 3.58 Å
Bi ×2 at 0.5000 0.5000 0.6269; neighbours 4 O at 2.24 Å, 4 I at 3.56 Å
Bi ×2 at 0.0000 0.5000 0.6212; neighbours 4 O at 2.20–2.30 Å, 4 I at 3.47 Å
Bi ×2 at 0.5000 0.0000 0.8989; neighbours 4 O at 2.17–2.37 Å, 4 I at 3.53 Å
Bi ×2 at 0.0000 0.5000 0.8988; neighbours 4 O at 2.17–2.38 Å, 4 I at 3.51 Å
Te ×2 at 0.5000 0.5000 0.8817; neighbours 4 O at 2.00 Å
Te ×2 at 0.0000 0.0000 0.8627; neighbours 5 O at 1.87–2.13 Å
I ×8 at 0.2477 0.2505 0.5114; neighbours 6 Bi at 3.47–3.58 Å
O ×4 at 0.5000 0.2659 0.8404; neighbours 1 Te at 2.00 Å, 3 Bi at 2.37–2.60 Å
O ×4 at 0.0000 0.2645 0.8397; neighbours 1 Te at 2.13 Å, 3 Bi at 2.17–2.54 Å
O ×4 at 0.2663 0.5000 0.8402; neighbours 1 Te at 2.00 Å, 3 Bi at 2.38–2.60 Å
O ×4 at 0.2646 0.0000 0.8398; neighbours 1 Te at 2.13 Å, 3 Bi at 2.17–2.54 Å
O ×4 at 0.5000 0.7503 0.6829; neighbours 4 Bi at 2.24–2.42 Å
O ×4 at 0.0000 0.7401 0.6799; neighbours 4 Bi at 2.20–2.40 Å
O ×4 at 0.2601 0.0000 0.6797; neighbours 4 Bi at 2.20–2.40 Å
O ×4 at 0.2501 0.5000 0.6832; neighbours 4 Bi at 2.24–2.42 Å
O ×2 at 0.0000 0.0000 0.7652; neighbours 1 Te at 1.87 Å, 5 Bi at 2.59–2.73 Å
Volume 592.5 Å³ per formula unit, formation energy -35.91 eV per formula unit

BaFe2Br8
Space group Pbca (No. 61), 88 atoms in the conventional cell
Cell: a = 10.953 Å, b = 21.591 Å, c = 12.961 Å
Ba ×8 at 0.6478 0.1111 0.4697; neighbours 9 Br at 3.26–3.44 Å
Fe ×8 at 0.6135 0.7469 0.0281; neighbours 4 Br at 2.34 Å
Fe ×8 at 0.2739 0.0035 0.2695; neighbours 4 Br at 2.33–2.38 Å
Br ×8 at 0.7939 0.7671 0.1186; neighbours 1 Fe at 2.34 Å, 1 Ba at 3.32 Å
Br ×8 at 0.1211 0.8475 0.0613; neighbours 1 Fe at 2.35 Å, 1 Ba at 3.30 Å
Br ×8 at 0.3165 0.8995 0.7878; neighbours 1 Fe at 2.33 Å, 1 Ba at 3.37 Å
Br ×8 at 0.1812 0.0108 0.5950; neighbours 1 Fe at 2.34 Å, 1 Ba at 3.34 Å
Br ×8 at 0.5483 0.2391 0.3546; neighbours 1 Fe at 2.34 Å, 1 Ba at 3.33 Å
Br ×8 at 0.9569 0.5001 0.6317; neighbours 1 Fe at 2.38 Å, 2 Ba at 3.39–3.44 Å
Br ×8 at 0.6550 0.5758 0.6614; neighbours 1 Fe at 2.33 Å, 1 Ba at 3.38 Å
Br ×8 at 0.5881 0.8286 0.9109; neighbours 1 Fe at 2.34 Å, 1 Ba at 3.26 Å
Volume 383.1 Å³ per formula unit, formation energy -12.94 eV per formula unit